# Crystal structures of Cr2Mo3O12 (computed, ±7 meV/atom)

a) Pbcn, 269.5 Å³ per formula unit, energy above the lowest 2 meV/atom
   Cr: 6 O at 1.94–1.96 Å
   Mo: 4 O at 1.76 Å
   O: 1 Mo at 1.76 Å, 1 Cr at 1.94–1.96 Å
b) P2_1/c, 261.9 Å³ per formula unit, energy above the lowest 0 meV/atom
   Cr: 6 O at 1.93–1.98 Å
   Mo: 4 O at 1.75–1.77 Å
   O: 1 Mo at 1.75–1.77 Å, 1 Cr at 1.93–1.98 Å


# Crystal structures of Cr11Mo9Ni40

A) P1, 688.7 Å³ per formula unit, relative energy 0 meV/atom; a = 7.688 Å, b = 11.269 Å, c = 16.824 Å, α = 73.0 °, β = 81.5 °, γ = 85.2 °
   Cr: 0 to 2 Cr at 2.43–2.55 Å, 10 Ni at 2.45–2.60 Å, 0 to 4 Mo at 2.49–3.65 Å
   Ni: 7 Ni at 2.46–2.60 Å, 0 to 5 Mo at 2.49–3.47 Å, 0 to 5 Cr at 2.45–2.60 Å
   Mo: 10 to 12 Ni at 2.49–3.47 Å, 1 to 4 Cr at 2.49–3.65 Å, 0 to 3 Mo at 2.59–3.64 Å
B) P1, 688.9 Å³ per formula unit, relative energy 1 meV/atom; a = 6.221 Å, b = 9.146 Å, c = 12.578 Å, α = 87.7 °, β = 80.1 °, γ = 77.7 °
   Cr: 0 to 2 Cr at 2.43–2.53 Å, 10 Ni at 2.46–2.58 Å, 1 to 4 Mo at 2.49–3.66 Å
   Ni: 1 to 4 Mo at 2.49–3.47 Å, 7 Ni at 2.47–2.60 Å, 1 to 5 Cr at 2.46–2.58 Å
   Mo: 1 to 4 Cr at 2.49–3.66 Å, 10 to 11 Ni at 2.49–3.47 Å, 0 to 3 Mo at 2.57–3.65 Å


# Crystal structures of Cu3Mo2O9 (±2 kcal/mol)

1) P-1, 183.8 Å³ per formula unit, relative energy 0.0 kcal/mol; a = 7.369 Å, b = 7.577 Å, c = 7.943 Å, α = 66.8 °, β = 89.6 °, γ = 66.4 °
   Cu: 4 to 5 O at 1.91–2.44 Å
   Mo: 4 O at 1.74–1.84 Å
   O: 1 to 4 Cu at 1.91–2.44 Å, 0 to 1 Mo at 1.74–1.84 Å
2) Pnma, 190.1 Å³ per formula unit, relative energy 1.9 kcal/mol; a = 7.604 Å, b = 6.860 Å, c = 14.577 Å
   Cu: 5 to 6 O at 1.86–2.35 Å
   Mo: 4 O at 1.72–1.79 Å
   O: 0 to 1 Mo at 1.72–1.79 Å, 1 to 4 Cu at 1.86–2.35 Å


# Crystal structures of MgCu3Mo4O12 (±3 kcal/mol)

a) Cm, 215.8 Å³ per formula unit, energy above the lowest 49.3 kcal/mol; a = 10.549 Å, b = 7.561 Å, c = 7.500 Å, β = 133.8 °
   Mg: 6 O at 2.03–2.23 Å
   Cu: 4 to 5 O at 1.93–2.33 Å, 0 to 1 Cu at 2.45 Å, 0 to 2 Mo at 2.60 Å
   Mo: 6 O at 1.95–2.02 Å, 0 to 1 Cu at 2.60 Å
   O: 2 Mo at 1.95–2.02 Å, 0 to 2 Cu at 1.93–2.33 Å, 0 to 1 Mg at 2.03–2.23 Å

b) Imm2, 210.3 Å³ per formula unit, energy above the lowest 0.0 kcal/mol; a = 7.496 Å, b = 7.514 Å, c = 7.466 Å
   Mg: 4 O at 2.10–2.27 Å
   Cu: 4 O at 2.03–2.07 Å
   Mo: 6 O at 1.93–2.01 Å
   O: 2 Mo at 1.93–2.01 Å, 1 Cu at 2.03–2.07 Å, 0 to 1 Mg at 2.10–2.27 Å


# Crystal structures of Mg6MoCu (±1.2 kcal/mol)

1) Amm2, 150.7 Å³ per formula unit, energy above the lowest 10.1 kcal/mol
   Mg: 8 Mg at 2.96–3.06 Å, 2 Cu at 2.98–3.07 Å, 2 Mo at 3.02–3.04 Å
   Mg: 8 Mg at 2.88–3.18 Å, 2 Mo at 2.92 Å, 2 Cu at 2.95 Å
   Mg: 2 Cu at 2.88 Å, 10 Mg at 2.89–3.17 Å
   Mg: 2 Mo at 2.87 Å, 10 Mg at 2.88–3.18 Å
   Cu: 10 Mg at 2.88–3.07 Å, 2 Mo at 3.03 Å
   Mo: 10 Mg at 2.87–3.04 Å, 2 Cu at 3.03 Å

2) Amm2, 152.9 Å³ per formula unit, energy above the lowest 0.0 kcal/mol
   Mg: 1 Cu at 2.59 Å, 8 Mg at 2.84–3.30 Å, 2 Mo at 2.94 Å
   Mg: 10 Mg at 2.84–3.17 Å, 2 Mo at 2.94 Å
   Mg: 2 Cu at 2.77 Å, 2 Mo at 2.94–3.10 Å, 9 Mg at 2.97–3.30 Å
   Mg: 10 Mg at 2.88–3.12 Å
   Cu: 6 Mg at 2.59–2.77 Å, 2 Mo at 2.78 Å
   Mo: 2 Cu at 2.78 Å, 10 Mg at 2.94–3.10 Å


# Relaxed crystal structures (±0.7 kcal/mol per atom)

### CuMoO4
Space group P-1 (No. 2), 12 atoms in the conventional cell
Cell: a = 4.726 Å, b = 4.857 Å, c = 5.845 Å, α = 88.96 °, β = 80.88 °, γ = 87.33 °
Cu ×2 at 0.4893 0.7551 0.1544; neighbours 6 O at 1.93–2.44 Å
Mo ×2 at 0.9631 0.2557 0.3256; neighbours 6 O at 1.75–2.31 Å
O ×2 at 0.7349 0.9006 0.8792; neighbours 1 Mo at 1.85 Å, 2 Cu at 1.96 Å
O ×2 at 0.7877 0.4262 0.6223; neighbours 1 Cu at 1.93 Å, 2 Mo at 1.98–2.04 Å
O ×2 at 0.7496 0.4282 0.1462; neighbours 1 Mo at 1.75 Å, 2 Cu at 1.96–2.44 Å
O ×2 at 0.2200 0.0481 0.5926; neighbours 2 Mo at 1.77–2.31 Å, 1 Cu at 2.41 Å
Volume 66.2 Å³ per formula unit, formation energy -222 kcal/mol

---

### Cu6Mo5O18
Space group C2/c (No. 15), 116 atoms in the conventional cell
Cell: a = 18.804 Å, b = 6.231 Å, c = 14.650 Å, β = 127.79 °
Cu ×8 at 0.3818 0.8711 0.8456; neighbours 4 O at 2.02–2.13 Å
Cu ×8 at 0.3409 0.9496 0.0882; neighbours 4 O at 1.90–2.14 Å
Cu ×8 at 0.2106 0.8871 0.8511; neighbours 4 O at 1.99–2.06 Å
Mo ×8 at 0.5071 0.3338 0.5964; neighbours 6 O at 1.72–2.25 Å
Mo ×8 at 0.1789 0.8804 0.5889; neighbours 6 O at 1.76–2.20 Å
Mo ×4 at 0.5000 0.3153 0.2500; neighbours 6 O at 1.76–2.22 Å
O ×8 at 0.5774 0.5819 0.2480; neighbours 2 Mo at 1.83–2.22 Å, 1 Cu at 1.99 Å
O ×8 at 0.4377 0.1439 0.5898; neighbours 1 Mo at 1.72 Å, 1 Cu at 1.90 Å
O ×8 at 0.4196 0.1431 0.2353; neighbours 1 Mo at 1.76 Å, 2 Cu at 2.09–2.13 Å
O ×8 at 0.4204 0.5858 0.9289; neighbours 3 Mo at 2.01–2.25 Å, 1 Cu at 2.02 Å
O ×8 at 0.2685 0.5985 0.9298; neighbours 1 Mo at 1.80 Å, 2 Cu at 1.93–2.05 Å
O ×8 at 0.2172 0.6512 0.5602; neighbours 1 Mo at 1.76 Å, 2 Cu at 2.02–2.14 Å
O ×8 at 0.2447 0.8784 0.7414; neighbours 1 Mo at 1.77 Å, 2 Cu at 2.04–2.06 Å
O ×8 at 0.5854 0.8276 0.0911; neighbours 2 Mo at 1.82–2.20 Å, 1 Cu at 2.02 Å
O ×8 at 0.5638 0.3988 0.4090; neighbours 3 Mo at 1.93–2.16 Å
Volume 339.1 Å³ per formula unit, formation energy -1029 kcal/mol